## Crystal structures of Ba3FeRu2O9 (computed, ±10 kJ/mol)

a) P6_3/mmc, 197.8 Å³ per formula unit, relative energy 0.0 kJ/mol
   Ba: 12 O at 2.86–2.90 Å
   Fe: 6 O at 2.02 Å
   Ru: 6 O at 1.94–2.01 Å, 1 Ru at 2.62 Å
   O: 1 to 2 Ru at 1.94–2.01 Å, 0 to 1 Fe at 2.02 Å, 4 Ba at 2.86–2.90 Å

b) P6_3mc, 196.7 Å³ per formula unit, relative energy 20.2 kJ/mol
   Ba: 12 O at 2.79–2.95 Å
   Fe: 6 O at 1.95–2.10 Å, 1 Ru at 2.68 Å
   Ru: 6 O at 1.94–1.99 Å, 0 to 1 Fe at 2.68 Å
   O: 1 to 2 Ru at 1.94–1.99 Å, 0 to 1 Fe at 1.95–2.10 Å, 4 Ba at 2.79–2.95 Å

* * *

## Ba2ZRuO6 in Fm-3m (No. 225): Z = Pr, Nd, Eu, Ho and Tm (±0.03 eV/atom)

- Ba2PrRuO6: a 8.449 Å, volume per formula unit 150.8 Å³, Z–O distance 2.27 Å, energy of formation -2.651 eV/atom
- Ba2NdRuO6: a 8.436 Å, volume per formula unit 150.1 Å³, Z–O distance 2.27 Å, energy of formation -2.662 eV/atom
- Ba2EuRuO6: a 8.378 Å, volume per formula unit 147.0 Å³, Z–O distance 2.24 Å, energy of formation -2.591 eV/atom
- Ba2HoRuO6: a 8.302 Å, volume per formula unit 143.0 Å³, Z–O distance 2.20 Å, energy of formation -2.741 eV/atom
- Ba2TmRuO6: a 8.269 Å, volume per formula unit 141.4 Å³, Z–O distance 2.18 Å, energy of formation -2.754 eV/atom

* * *

## Crystal structures of BaRuO3 (±0.8 kcal/mol)

a) P6_3/mmc, 65.3 Å³ per formula unit, relative energy 1.2 kcal/mol
   Ba: 12 O at 2.84–2.89 Å
   Ba: 12 O at 2.85–2.87 Å
   Ru: 6 O at 1.99 Å, 1 Ru at 2.51 Å
   Ru: 6 O at 1.97 Å
   O: 2 Ru at 1.97–2.00 Å, 4 Ba at 2.85–2.89 Å
   O: 2 Ru at 1.99 Å, 4 Ba at 2.84 Å
b) R-3m, 67.8 Å³ per formula unit, relative energy 0.3 kcal/mol
   Ba: 12 O at 2.87–2.97 Å
   Ba: 12 O at 2.86–2.91 Å
   Ru: 6 O at 1.97–1.99 Å, 1 Ru at 2.51 Å
   Ru: 6 O at 2.00 Å, 2 Ru at 2.51 Å
   O: 2 Ru at 1.99 Å, 4 Ba at 2.87–2.96 Å
   O: 2 Ru at 1.97 Å, 4 Ba at 2.86–2.97 Å
c) P6_3/mmc, 66.6 Å³ per formula unit, relative energy 0.0 kcal/mol
   Ba: 12 O at 2.86–2.88 Å
   Ba: 12 O at 2.86–2.94 Å
   Ru: 6 O at 1.99 Å, 1 Ru at 2.50 Å
   O: 2 Ru at 1.99 Å, 4 Ba at 2.86–2.94 Å
   O: 2 Ru at 1.99 Å, 4 Ba at 2.86–2.88 Å
d) Pm-3m, 63.5 Å³ per formula unit, relative energy 5.7 kcal/mol
   Ba: 12 O at 2.82 Å
   Ru: 6 O at 1.99 Å
   O: 2 Ru at 1.99 Å, 4 Ba at 2.82 Å

* * *

## Relaxed crystal structure (±0.7 kcal/mol per atom)

NaBa4Ru3O12
Space group P6_3mc (No. 186), 40 atoms in the conventional cell
Cell: a = 5.775 Å, c = 19.144 Å
Ba ×2 at 0.0000 0.0000 0.6175; neighbours 12 O at 2.90–2.94 Å
Ba ×2 at 0.6667 0.3333 0.8713; neighbours 12 O at 2.86–2.95 Å
Ba ×2 at 0.3333 0.6667 0.9943; neighbours 12 O at 2.89–3.08 Å
Ba ×2 at 0.6667 0.3333 0.2476; neighbours 12 O at 2.89–2.90 Å
Na ×2 at 0.6667 0.3333 0.0595; neighbours 6 O at 2.22 Å
Ru ×2 at 0.0000 0.0000 0.7984; neighbours 6 O at 1.94–1.98 Å, 1 Ru at 2.68 Å
Ru ×2 at 0.0000 0.0000 0.9382; neighbours 6 O at 1.85–2.07 Å, 1 Ru at 2.68 Å
Ru ×2 at 0.6667 0.3333 0.6806; neighbours 6 O at 1.84–2.09 Å
O ×6 at 0.3297 0.1649 0.7448; neighbours 2 Ru at 1.94–2.09 Å, 4 Ba at 2.89–2.95 Å
O ×6 at 0.1515 0.8485 0.8647; neighbours 2 Ru at 1.98–2.07 Å, 4 Ba at 2.89–3.08 Å
O ×6 at 0.3151 0.1575 0.9891; neighbours 1 Ru at 1.85 Å, 1 Na at 2.22 Å, 4 Ba at 2.86–2.92 Å
O ×6 at 0.4880 0.9760 0.1282; neighbours 1 Ru at 1.84 Å, 1 Na at 2.22 Å, 4 Ba at 2.90–2.99 Å
Volume 276.5 Å³ per formula unit, formation energy -950 kcal/mol

* * *

## Crystal structures of Ba3Ru2N4 (±6 kJ/mol)

a) C2/c, 158.7 Å³ per formula unit, energy above the lowest 110.8 kJ/mol
   Ba: 6 to 7 N at 2.70–3.36 Å
   Ru: 4 N at 1.95–2.08 Å, 1 Ru at 2.56 Å
   N: 2 Ru at 1.95–2.08 Å, 5 Ba at 2.70–3.36 Å

b) P2_1/c, 158.8 Å³ per formula unit, energy above the lowest 0.0 kJ/mol
   Ba: 5 to 7 N at 2.57–3.65 Å
   Ru: 4 N at 1.94–2.08 Å, 1 Ru at 2.63 Å
   N: 2 Ru at 1.94–2.08 Å, 4 to 5 Ba at 2.57–3.65 Å

* * *

## Crystal structures of Na2Ba5Ru3O14 (±4 kcal/mol)

1) P2_1, 357.1 Å³ per formula unit, energy above the lowest 0.0 kcal/mol; a = 5.776 Å, b = 24.195 Å, c = 5.858 Å, β = 119.3 °
   Ba: 9 to 12 O at 2.60–3.55 Å
   Na: 5 to 6 O at 2.17–2.68 Å
   Ru: 5 to 6 O at 1.79–2.06 Å, 0 to 1 Ru at 2.72 Å
   O: 1 to 2 Ru at 1.79–2.06 Å, 0 to 1 Na at 2.17–2.68 Å, 2 to 4 Ba at 2.60–3.55 Å
2) Cc, 357.6 Å³ per formula unit, energy above the lowest 0.5 kcal/mol; a = 5.859 Å, b = 10.084 Å, c = 24.216 Å, β = 91.4 °
   Ba: 9 to 12 O at 2.60–3.56 Å
   Na: 5 to 6 O at 2.16–2.68 Å
   Ru: 5 to 6 O at 1.79–2.06 Å, 0 to 1 Ru at 2.72 Å
   O: 1 to 2 Ru at 1.79–2.06 Å, 2 to 4 Ba at 2.60–3.56 Å, 0 to 1 Na at 2.16–2.68 Å

* * *

## G3BiRu4O14 in R-3m (No. 166): G = Nd, Sm, Dy and Lu (±0.7 kcal/mol per atom)

{"compound": "Nd3BiRu4O14", "a (Å)": "7.299", "c (Å)": "17.674", "volume per formula unit (Å³)": "271.8", "formation energy (kcal/mol)": "-1026"}
{"compound": "Sm3BiRu4O14", "a (Å)": "7.260", "c (Å)": "17.608", "volume per formula unit (Å³)": "267.9", "formation energy (kcal/mol)": "-1031"}
{"compound": "Dy3BiRu4O14", "a (Å)": "7.197", "c (Å)": "17.497", "volume per formula unit (Å³)": "261.6", "formation energy (kcal/mol)": "-1047"}
{"compound": "Lu3BiRu4O14", "a (Å)": "7.134", "c (Å)": "17.400", "volume per formula unit (Å³)": "255.7", "formation energy (kcal/mol)": "-1044"}

* * *

## Relaxed crystal structures (±1.2 kcal/mol per atom)

NiRuBr2
Space group Fm-3m (No. 225), 16 atoms in the conventional cell
Cell: a = 6.589 Å
Ni ×4 at 0.5000 0.0000 0.5000; neighbours 8 Br at 2.85 Å
Ru ×4 at 0.0000 0.0000 0.5000; neighbours 8 Br at 2.85 Å
Br ×8 at 0.7500 0.2500 0.7500; neighbours 4 Ru at 2.85 Å, 4 Ni at 2.85 Å
Volume 71.5 Å³ per formula unit, formation energy 66 kcal/mol

LaPt2Ge2
Space group I4/mmm (No. 139), 10 atoms in the conventional cell
Cell: a = 4.338 Å, c = 10.123 Å
La ×2 at 0.5000 0.5000 0.5000; neighbours 10 Ge at 3.32–3.80 Å, 8 Pt at 3.33 Å, 4 La at 4.34 Å
Ge ×4 at 0.0000 0.0000 0.6250; neighbours 4 Pt at 2.51 Å, 1 Ge at 2.53 Å, 5 La at 3.32–3.80 Å
Pt ×4 at 0.5000 0.0000 0.7500; neighbours 4 Ge at 2.51 Å, 4 Pt at 3.07 Å, 4 La at 3.33 Å
Volume 95.3 Å³ per formula unit, formation energy -103 kcal/mol

CoTe6O13
Space group R-3 (No. 148), 120 atoms in the conventional cell
Cell: a = 10.111 Å, c = 18.903 Å
Co ×6 at 0.3333 0.6667 0.4235; neighbours 6 O at 2.06–2.16 Å
Te ×18 at 0.5707 0.8224 0.2620; neighbours 4 O at 1.85–2.16 Å
Te ×18 at 0.7292 0.5663 0.2432; neighbours 4 O at 1.85–2.21 Å
O ×18 at 0.5374 0.7572 0.3598; neighbours 2 Te at 1.94–2.16 Å, 1 Co at 2.16 Å
O ×18 at 0.3857 0.8612 0.4802; neighbours 1 Te at 1.85 Å, 1 Co at 2.06 Å
O ×6 at 0.3333 0.6667 0.2537; neighbours 3 Te at 2.12 Å
O ×18 at 0.5834 0.6651 0.2183; neighbours 2 Te at 1.85–2.21 Å
O ×18 at 0.8501 0.4618 0.2650; neighbours 2 Te at 1.91–2.02 Å
Volume 279.0 Å³ per formula unit, formation energy -535 kcal/mol